Crystal structures (calculated, machine-learned potential, ±5 kJ/mol per atom)

### BaCaMnWO6
Space group F-43m (No. 216), 40 atoms in the conventional cell
Cell: a = 8.048 Å
Ba ×4 at 0.2500 0.7500 0.2500; neighbours 12 O at 2.85 Å
Ca ×4 at 0.7500 0.7500 0.2500; neighbours 12 O at 2.85 Å
Mn ×4 at 0.0000 0.5000 0.5000; neighbours 6 O at 2.11 Å
W ×4 at 0.5000 0.0000 0.0000; neighbours 6 O at 1.91 Å
O ×24 at 0.2626 0.0000 0.0000; neighbours 1 W at 1.91 Å, 1 Mn at 2.11 Å, 2 Ca at 2.85 Å, 2 Ba at 2.85 Å
Volume 130.3 Å³ per formula unit, formation energy -2643 kJ/mol
Same arrangement of atoms: KPrEuSbO6, BaInHfSbO6, SrNdZrTiO6, KNiLaTbO6

---

### Zr6Fe23
Space group Fm-3m (No. 225), 116 atoms in the conventional cell
Cell: a = 11.668 Å
Zr ×24 at 0.5000 0.5000 0.2039; neighbours 13 Fe at 2.86–3.45 Å, 4 Zr at 3.36 Å
Fe ×32 at 0.1728 0.6728 0.6728; neighbours 9 Fe at 2.39–2.55 Å, 3 Zr at 2.87 Å
Fe ×24 at 0.2500 0.5000 0.7500; neighbours 8 Fe at 2.39–2.55 Å, 4 Zr at 2.97 Å
Fe ×32 at 0.3790 0.6210 0.3790; neighbours 10 Fe at 2.45–2.82 Å, 3 Zr at 2.86 Å
Fe ×4 at 0.0000 0.0000 0.5000; neighbours 8 Fe at 2.45 Å, 6 Zr at 3.45 Å
Volume 397.2 Å³ per formula unit, formation energy -414 kJ/mol
Same arrangement of atoms: Y6Mn23, Lu6Zn23, Zr6Co23, Gd6Fe23

---

### EuAu2Ga
Space group Fm-3m (No. 225), 16 atoms in the conventional cell
Cell: a = 6.931 Å
Eu ×4 at 0.0000 0.0000 0.5000; neighbours 8 Au at 3.00 Å, 6 Ga at 3.47 Å, 12 Eu at 4.90 Å
Ga ×4 at 0.0000 0.0000 0.0000; neighbours 8 Au at 3.00 Å, 6 Eu at 3.47 Å
Au ×8 at 0.7500 0.2500 0.2500; neighbours 4 Ga at 3.00 Å, 4 Eu at 3.00 Å
Volume 83.2 Å³ per formula unit, formation energy -155 kJ/mol
Same arrangement of atoms: AcAu2Pb, PmCu2In, Li2PmSi

---

### Ca5Ge2O10
Space group P2_1/c (No. 14), 34 atoms in the conventional cell
Cell: a = 8.954 Å, b = 5.208 Å, c = 11.557 Å, β = 109.10 °
Ca ×2 at 0.0000 0.5000 0.5000; neighbours 6 O at 2.36–2.40 Å
Ca ×4 at 0.8122 0.4929 0.1715; neighbours 6 O at 2.31–2.47 Å
Ca ×4 at 0.5826 0.5006 0.3805; neighbours 6 O at 2.28–2.41 Å
Ge ×4 at 0.7989 0.0660 0.3538; neighbours 4 O at 1.74–1.77 Å
O ×4 at 0.7919 0.2125 0.4901; neighbours 1 Ge at 1.77 Å, 3 Ca at 2.31–2.41 Å
O ×4 at 0.9654 0.2116 0.3316; neighbours 1 Ge at 1.76 Å, 3 Ca at 2.31–2.41 Å
O ×4 at 0.6379 0.2092 0.2401; neighbours 1 Ge at 1.77 Å, 3 Ca at 2.28–2.46 Å
O ×4 at 0.7989 0.7324 0.3525; neighbours 1 Ge at 1.74 Å, 3 Ca at 2.37–2.47 Å
O ×4 at 0.6108 0.7737 0.0639; neighbours 3 Ca at 2.34–2.36 Å
Volume 254.6 Å³ per formula unit, formation energy -4407 kJ/mol

---

### KLiZnO2
Space group C2/m (No. 12), 20 atoms in the conventional cell
Cell: a = 10.736 Å, b = 3.324 Å, c = 8.181 Å, β = 120.32 °
K ×4 at 0.6624 0.5000 0.1307; neighbours 8 O at 2.81–3.53 Å
Li ×4 at 0.6597 0.0000 0.4450; neighbours 4 O at 1.91–2.09 Å
Zn ×4 at 0.4560 0.5000 0.3168; neighbours 4 O at 1.96–2.10 Å
O ×4 at 0.5390 0.0000 0.8080; neighbours 2 Zn at 1.97 Å, 1 Li at 2.09 Å, 5 K at 2.82–2.98 Å
O ×4 at 0.1612 0.0000 0.5609; neighbours 3 Li at 1.91–1.95 Å, 2 Zn at 1.96–2.10 Å, 3 K at 2.81–3.53 Å
Volume 63.0 Å³ per formula unit, formation energy -877 kJ/mol

---

### Li2CrO3
Space group C2 (No. 5), 12 atoms in the conventional cell
Cell: a = 9.141 Å, b = 3.940 Å, c = 2.831 Å, β = 106.73 °
Li ×4 at 0.1749 0.4994 0.6715; neighbours 6 O at 1.96–2.11 Å
Cr ×2 at 0.0000 0.0340 0.0000; neighbours 6 O at 1.76–2.18 Å
O ×4 at 0.1474 0.9929 0.6587; neighbours 2 Cr at 1.88–1.97 Å, 4 Li at 1.96–2.11 Å
O ×2 at 0.0000 0.4815 0.0000; neighbours 2 Cr at 1.76–2.18 Å, 4 Li at 2.07–2.10 Å
Volume 48.8 Å³ per formula unit, formation energy -1273 kJ/mol

---

### Li5Co5O9F
Space group P1 (No. 1), 20 atoms in the conventional cell
Cell: a = 4.921 Å, b = 4.955 Å, c = 7.510 Å, α = 70.97 °, β = 70.90 °, γ = 80.47 °
Li ×1 at 0.7010 0.4909 0.0874; neighbours 5 O at 1.96–2.15 Å, 1 F at 2.18 Å
Li ×1 at 0.1192 0.4964 0.3011; neighbours 1 F at 2.01 Å, 5 O at 2.03–2.16 Å
Li ×1 at 0.4816 0.4959 0.5110; neighbours 5 O at 2.00–2.15 Å, 1 F at 2.15 Å
Li ×1 at 0.8949 0.5064 0.6993; neighbours 6 O at 2.00–2.16 Å
Li ×1 at 0.2946 0.5042 0.9026; neighbours 6 O at 1.99–2.16 Å
Co ×1 at 0.3911 0.0148 0.1968; neighbours 5 O at 2.01–2.05 Å, 1 F at 2.18 Å
Co ×1 at 0.7996 0.0081 0.4049; neighbours 5 O at 1.86–1.92 Å, 1 F at 2.02 Å
Co ×1 at 0.2004 0.0007 0.6011; neighbours 6 O at 1.92 Å
Co ×1 at 0.6027 0.9985 0.7990; neighbours 6 O at 1.91–1.93 Å
Co ×1 at 0.0074 0.0047 0.9926; neighbours 5 O at 1.86–1.93 Å, 1 F at 2.03 Å
O ×1 at 0.0232 0.2316 0.1532; neighbours 3 Co at 1.92–2.01 Å, 3 Li at 1.96–2.16 Å
O ×1 at 0.3480 0.7703 0.0353; neighbours 3 Co at 1.92–2.05 Å, 3 Li at 1.99–2.09 Å
O ×1 at 0.4563 0.2296 0.3669; neighbours 3 Co at 1.91–2.03 Å, 3 Li at 2.00–2.15 Å
O ×1 at 0.8526 0.2160 0.5559; neighbours 3 Co at 1.86–1.93 Å, 3 Li at 2.13–2.15 Å
O ×1 at 0.1344 0.7741 0.4568; neighbours 3 Co at 1.92–2.05 Å, 3 Li at 2.00–2.10 Å
O ×1 at 0.2534 0.2141 0.7590; neighbours 3 Co at 1.86–1.93 Å, 3 Li at 2.03–2.16 Å
O ×1 at 0.5469 0.7843 0.6423; neighbours 3 Co at 1.92 Å, 3 Li at 2.08–2.12 Å
O ×1 at 0.6709 0.2242 0.9414; neighbours 3 Co at 1.90–2.02 Å, 3 Li at 2.00–2.16 Å
O ×1 at 0.9490 0.7842 0.8425; neighbours 3 Co at 1.91 Å, 3 Li at 2.08 Å
F ×1 at 0.7730 0.7509 0.2511; neighbours 3 Li at 2.01–2.18 Å, 3 Co at 2.02–2.18 Å
Volume 163.2 Å³ per formula unit, formation energy -3419 kJ/mol

---

### RbK2AuF6
Space group Fm-3m (No. 225), 40 atoms in the conventional cell
Cell: a = 9.259 Å
K ×8 at 0.2500 0.2500 0.7500; neighbours 12 F at 3.28 Å
Rb ×4 at 0.0000 0.0000 0.5000; neighbours 6 F at 2.55 Å
Au ×4 at 0.0000 0.0000 0.0000; neighbours 6 F at 2.08 Å
F ×24 at 0.7244 0.0000 0.5000; neighbours 1 Au at 2.08 Å, 1 Rb at 2.55 Å, 4 K at 3.28 Å
Volume 198.5 Å³ per formula unit, formation energy -2000 kJ/mol
Same arrangement of atoms: CsK2AlBr6, Ba2CePaO6, Cs2RbSbI6, K2TlNiF6